Crystal structures (computed, from a machine-learned potential, ±0.05 eV per atom)

K2Ta3Se6
Space group P-6m2 (No. 187), 22 atoms in the conventional cell
Cell: a = 3.529 Å, c = 45.875 Å
K ×2; neighbours 6 Se at 3.13–3.17 Å
K ×1; neighbours 6 Se at 3.16 Å
K ×1; neighbours 6 Se at 3.16 Å
Ta ×2; neighbours 6 Se at 2.59–2.62 Å
Ta ×2; neighbours 6 Se at 2.61 Å
Ta ×2; neighbours 6 Se at 2.59–2.62 Å
Se ×2; neighbours 3 Ta at 2.59 Å
Se ×2; neighbours 3 Ta at 2.61 Å, 3 K at 3.16 Å
Se ×2; neighbours 3 Ta at 2.59 Å
Se ×2; neighbours 3 Ta at 2.62 Å, 3 K at 3.13 Å
Se ×2; neighbours 3 Ta at 2.61 Å, 3 K at 3.17 Å
Se ×2; neighbours 3 Ta at 2.62 Å, 3 K at 3.16 Å
Volume 247.3 Å³ per formula unit, formation energy -11.55 eV per formula unit

MgZn2Ti3O8
Space group R-3m (No. 166), 42 atoms in the conventional cell
Cell: a = 5.841 Å, c = 16.092 Å
Mg ×3; neighbours 6 O at 1.99 Å
Ti ×9; neighbours 6 O at 2.02 Å
Zn ×6; neighbours 4 O at 1.87–2.10 Å
O ×18; neighbours 1 Mg at 1.99 Å, 2 Ti at 2.02 Å, 1 Zn at 2.10 Å
O ×6; neighbours 1 Zn at 1.87 Å, 3 Ti at 2.03 Å
Volume 158.5 Å³ per formula unit, formation energy -35.97 eV per formula unit

Tc3As
Space group I4/mmm (No. 139), 8 atoms in the conventional cell
Cell: a = 3.712 Å, c = 8.205 Å
Tc ×4; neighbours 8 Tc at 2.62–2.77 Å, 4 As at 2.77 Å
Tc ×2; neighbours 4 As at 2.62 Å, 8 Tc at 2.77 Å
As ×2; neighbours 12 Tc at 2.62–2.77 Å
Volume 56.5 Å³ per formula unit, formation energy 0.33 eV per formula unit
Same arrangement of atoms: Na3Ta, Ca3Zn, PtCd3